Relaxed crystal structures (computed, ±0.04 eV/atom)

### Ti7C6P12N2O48
Space group R-3 (No. 148), 225 atoms in the conventional cell
Cell: a = 16.247 Å, c = 12.689 Å
Ti ×3 at 0.0000 0.0000 0.5000; neighbours 6 O at 1.94 Å
Ti ×18 at 0.6527 0.7674 0.4972; neighbours 6 O at 1.85–1.97 Å
P ×18 at 0.1940 0.0404 0.6261; neighbours 4 O at 1.52–1.54 Å
P ×18 at 0.9159 0.2545 0.3403; neighbours 4 O at 1.51–1.59 Å
C ×18 at 0.4203 0.7183 0.7006; neighbours 1 N at 1.47 Å, 2 C at 1.50 Å
N ×6 at 0.0000 0.0000 0.0979; neighbours 3 C at 1.47 Å
O ×18 at 0.9076 0.1704 0.2688; neighbours 1 P at 1.59 Å
O ×18 at 0.6040 0.8261 0.5951; neighbours 1 P at 1.52 Å, 1 Ti at 1.96 Å
O ×18 at 0.7634 0.8185 0.5916; neighbours 1 P at 1.52 Å, 1 Ti at 1.97 Å
O ×18 at 0.2067 0.0515 0.7460; neighbours 1 P at 1.53 Å, 1 Ti at 1.92 Å
O ×18 at 0.1104 0.0508 0.5908; neighbours 1 P at 1.52 Å, 1 Ti at 1.94 Å
O ×18 at 0.7139 0.8811 0.4238; neighbours 1 P at 1.54 Å, 1 Ti at 1.85 Å
O ×18 at 0.7057 0.7085 0.4103; neighbours 1 P at 1.51 Å, 1 Ti at 1.92 Å
O ×18 at 0.5896 0.6543 0.5867; neighbours 1 P at 1.51 Å, 1 Ti at 1.96 Å
Volume 966.9 Å³ per formula unit, formation energy −1.927 eV/atom

### UC2P2N2O8
Space group C2/m (No. 12), 30 atoms in the conventional cell
Cell: a = 9.483 Å, b = 5.477 Å, c = 8.730 Å, β = 111.02 °
U ×2 at 0.5000 0.0000 0.0000; neighbours 6 O at 2.06 Å
P ×4 at 0.2389 0.0000 0.2193; neighbours 4 O at 1.45–1.58 Å
C ×4 at 0.0288 0.0000 0.5847; neighbours 1 N at 1.16 Å, 1 C at 1.38 Å
N ×4 at 0.0768 0.0000 0.7265; neighbours 1 C at 1.16 Å
O ×4 at 0.3624 0.0000 0.1376; neighbours 1 P at 1.57 Å, 1 U at 2.07 Å
O ×8 at 0.6367 0.7265 0.1384; neighbours 1 P at 1.58 Å, 1 U at 2.06 Å
O ×4 at 0.2981 0.0000 0.3975; neighbours 1 P at 1.45 Å
Volume 211.6 Å³ per formula unit, formation energy −1.701 eV/atom